# Relaxed crystal structures (calculated, ±5 kJ/mol per atom)

CuMoO4
Space group P-1 (No. 2), 36 atoms in the conventional cell
Cell: a = 6.784 Å, b = 8.342 Å, c = 9.911 Å, α = 97.24 °, β = 106.95 °, γ = 101.09 °
Cu ×2 at 0.5480 0.7039 0.4927; neighbours 5 O at 1.93–2.22 Å
Cu ×2 at 0.7537 0.3018 0.0945; neighbours 6 O at 1.93–2.33 Å
Cu ×2 at 0.9627 0.8845 0.7386; neighbours 5 O at 1.91–2.35 Å
Mo ×2 at 0.9930 0.2752 0.6039; neighbours 4 O at 1.72–1.79 Å
Mo ×2 at 0.4902 0.9627 0.7486; neighbours 5 O at 1.71–2.72 Å
Mo ×2 at 0.6985 0.5841 0.8460; neighbours 4 O at 1.73–1.82 Å
O ×2 at 0.5669 0.8958 0.3584; neighbours 1 Mo at 1.71 Å, 1 Cu at 2.22 Å
O ×2 at 0.5680 0.4835 0.6659; neighbours 1 Mo at 1.76 Å, 1 Cu at 1.93 Å
O ×2 at 0.9986 0.9047 0.3197; neighbours 1 Mo at 1.77 Å, 1 Cu at 1.91 Å
O ×2 at 0.6543 0.0751 0.9121; neighbours 1 Mo at 1.71 Å, 1 Cu at 2.29 Å
O ×2 at 0.6591 0.8395 0.6861; neighbours 1 Mo at 1.86 Å, 2 Cu at 1.92–1.95 Å
O ×2 at 0.7534 0.4346 0.9479; neighbours 1 Mo at 1.73 Å, 1 Cu at 1.93 Å
O ×2 at 0.7542 0.1428 0.2233; neighbours 1 Mo at 1.84 Å, 2 Cu at 1.91–1.95 Å
O ×2 at 0.9146 0.5518 0.2598; neighbours 1 Mo at 1.72 Å, 1 Cu at 2.33 Å
O ×2 at 0.8455 0.7103 0.5106; neighbours 1 Mo at 1.79 Å, 2 Cu at 1.96–2.35 Å
O ×2 at 0.4662 0.3090 0.0898; neighbours 1 Mo at 1.76 Å, 1 Cu at 1.95 Å
O ×2 at 0.2748 0.7364 0.5012; neighbours 2 Mo at 1.79–2.72 Å, 1 Cu at 1.95 Å
O ×2 at 0.9521 0.7246 0.8690; neighbours 1 Mo at 1.82 Å, 2 Cu at 1.98 Å
Volume 86.1 Å³ per formula unit, formation energy -915 kJ/mol

---

ZrCuB
Space group F-43m (No. 216), 12 atoms in the conventional cell
Cell: a = 5.490 Å
Zr ×4 at 0.0000 0.0000 0.5000; neighbours 4 B at 2.38 Å, 6 Cu at 2.75 Å, 12 Zr at 3.88 Å
Cu ×4 at 0.5000 0.5000 0.0000; neighbours 4 B at 2.38 Å, 6 Zr at 2.75 Å
B ×4 at 0.7500 0.7500 0.7500; neighbours 4 Cu at 2.38 Å, 4 Zr at 2.38 Å
Volume 41.4 Å³ per formula unit, formation energy -75 kJ/mol

---

PdF3
Space group R-3 (No. 148), 24 atoms in the conventional cell
Cell: a = 4.967 Å, c = 14.007 Å
Pd ×3 at 0.6667 0.3333 0.8333; neighbours 6 F at 1.90 Å
Pd ×3 at 0.3333 0.6667 0.6667; neighbours 6 F at 2.14 Å
F ×18 at 0.9726 0.6505 0.7546; neighbours 2 Pd at 1.90–2.14 Å
Volume 49.9 Å³ per formula unit, formation energy -485 kJ/mol

---

Ag2MnSnSe4
Space group Pmn2_1 (No. 31), 16 atoms in the conventional cell
Cell: a = 8.248 Å, b = 7.404 Å, c = 6.950 Å
Mn ×2 at 0.5000 0.3458 0.4958; neighbours 4 Se at 2.53–2.57 Å
Ag ×4 at 0.2448 0.8229 0.5190; neighbours 4 Se at 2.60–2.66 Å
Sn ×2 at 0.5000 0.6664 0.0021; neighbours 4 Se at 2.52–2.53 Å
Se ×2 at 0.5000 0.3522 0.8642; neighbours 1 Sn at 2.52 Å, 1 Mn at 2.56 Å, 2 Ag at 2.63 Å
Se ×4 at 0.2503 0.8378 0.8933; neighbours 1 Sn at 2.53 Å, 1 Mn at 2.57 Å, 2 Ag at 2.60–2.66 Å
Se ×2 at 0.5000 0.6644 0.3657; neighbours 1 Mn at 2.53 Å, 1 Sn at 2.53 Å, 2 Ag at 2.63 Å
Volume 212.2 Å³ per formula unit, formation energy -361 kJ/mol

---

Co3OF5
Space group Cm (No. 8), 36 atoms in the conventional cell
Cell: a = 9.035 Å, b = 6.667 Å, c = 7.074 Å, β = 110.44 °
Co ×2 at 0.3365 0.0000 0.8337; neighbours 6 F at 1.96–2.04 Å
Co ×2 at 0.3176 0.0000 0.3416; neighbours 5 F at 2.01–2.08 Å, 1 O at 2.04 Å
Co ×2 at 0.9973 0.0000 0.9837; neighbours 2 O at 1.80–2.02 Å, 4 F at 2.00–2.02 Å
Co ×2 at 0.0044 0.0000 0.4888; neighbours 2 O at 1.79–1.98 Å, 4 F at 2.04 Å
Co ×2 at 0.6639 0.0000 0.1703; neighbours 6 F at 1.96–2.04 Å
Co ×2 at 0.6811 0.0000 0.6609; neighbours 5 F at 2.01–2.08 Å, 1 O at 2.06 Å
O ×2 at 0.9203 0.0000 0.7127; neighbours 3 Co at 1.80–2.06 Å
O ×2 at 0.0809 0.0000 0.2877; neighbours 3 Co at 1.79–2.04 Å
F ×4 at 0.3278 0.3033 0.3445; neighbours 3 Co at 2.02–2.04 Å
F ×4 at 0.5000 0.8028 0.0027; neighbours 3 Co at 2.02 Å
F ×2 at 0.2294 0.0000 0.0338; neighbours 3 Co at 1.97–2.04 Å
F ×2 at 0.5533 0.0000 0.3642; neighbours 3 Co at 1.96–2.08 Å
F ×2 at 0.4456 0.0000 0.6387; neighbours 3 Co at 1.96–2.08 Å
F ×2 at 0.7705 0.0000 0.9694; neighbours 3 Co at 1.98–2.05 Å
F ×4 at 0.6718 0.6967 0.6600; neighbours 3 Co at 2.02–2.05 Å
Volume 99.8 Å³ per formula unit, formation energy -1771 kJ/mol

---

RhSbS
Space group P2_13 (No. 198), 12 atoms in the conventional cell
Cell: a = 6.009 Å
Sb ×4 at 0.3789 0.8789 0.6211; neighbours 1 S at 2.49 Å, 3 Rh at 2.57 Å
Rh ×4 at 0.0119 0.5119 0.9881; neighbours 3 S at 2.44 Å, 3 Sb at 2.57 Å
S ×4 at 0.6177 0.1177 0.3823; neighbours 3 Rh at 2.44 Å, 1 Sb at 2.49 Å
Volume 54.2 Å³ per formula unit, formation energy -201 kJ/mol

---

TlAlCl4
Space group Pnma (No. 62), 24 atoms in the conventional cell
Cell: a = 10.583 Å, b = 6.934 Å, c = 9.221 Å
Al ×4 at 0.9348 0.7500 0.8116; neighbours 4 Cl at 2.13 Å
Tl ×4 at 0.1916 0.2500 0.7057; neighbours 6 Cl at 3.27–3.29 Å
Cl ×8 at 0.9313 0.9989 0.6748; neighbours 1 Al at 2.14 Å, 2 Tl at 3.27 Å
Cl ×4 at 0.7673 0.7500 0.9403; neighbours 1 Al at 2.13 Å, 1 Tl at 3.29 Å
Cl ×4 at 0.3977 0.2500 0.4396; neighbours 1 Al at 2.13 Å, 1 Tl at 3.28 Å
Volume 169.2 Å³ per formula unit, formation energy -961 kJ/mol

---

Y4Mn5ZrO15
Space group P1 (No. 1), 50 atoms in the conventional cell
Cell: a = 6.123 Å, b = 9.354 Å, c = 11.861 Å, α = 76.93 °, β = 75.23 °, γ = 70.99 °
Y ×1 at 0.1008 0.0477 0.7499; neighbours 8 O at 2.26–2.99 Å
Y ×1 at 0.5065 0.2553 0.7303; neighbours 7 O at 2.23–2.54 Å
Y ×1 at 0.8863 0.4471 0.7791; neighbours 7 O at 2.26–2.35 Å
Y ×1 at 0.2865 0.6464 0.7784; neighbours 8 O at 2.23–3.16 Å
Y ×1 at 0.5011 0.7532 0.2467; neighbours 8 O at 2.26–2.86 Å
Y ×1 at 0.9041 0.9538 0.2363; neighbours 7 O at 2.19–2.53 Å
Y ×1 at 0.6894 0.3401 0.2838; neighbours 7 O at 2.21–2.51 Å
Y ×1 at 0.0905 0.5425 0.2758; neighbours 7 O at 2.23–2.39 Å
Zr ×1 at 0.7164 0.8525 0.7290; neighbours 7 O at 2.06–2.29 Å
Zr ×1 at 0.3054 0.1538 0.2273; neighbours 7 O at 2.05–2.25 Å
Mn ×1 at 0.7224 0.6998 0.5061; neighbours 5 O at 1.87–2.09 Å
Mn ×1 at 0.3159 0.5145 0.5076; neighbours 5 O at 1.86–2.22 Å
Mn ×1 at 0.9546 0.2934 0.5088; neighbours 5 O at 1.86–2.17 Å
Mn ×1 at 0.5200 0.0908 0.5048; neighbours 5 O at 1.85–2.12 Å
Mn ×1 at 0.1399 0.8996 0.4991; neighbours 5 O at 2.03–2.16 Å
Mn ×1 at 0.2768 0.7963 0.0069; neighbours 5 O at 1.87–2.08 Å
Mn ×1 at 0.8552 0.6022 0.0123; neighbours 5 O at 1.88–2.08 Å
Mn ×1 at 0.4635 0.3974 0.0083; neighbours 5 O at 1.86–2.07 Å
Mn ×1 at 0.0610 0.2017 0.0039; neighbours 5 O at 1.86–2.03 Å
Mn ×1 at 0.6663 0.9972 0.9957; neighbours 5 O at 1.98–2.23 Å
O ×1 at 0.6629 0.6621 0.6749; neighbours 1 Mn at 1.91 Å, 1 Zr at 2.17 Å, 2 Y at 2.32–2.35 Å
O ×1 at 0.2423 0.4794 0.6736; neighbours 1 Mn at 1.88 Å, 3 Y at 2.27–2.32 Å
O ×1 at 0.8719 0.2798 0.6721; neighbours 1 Mn at 1.86 Å, 3 Y at 2.24–2.30 Å
O ×1 at 0.4735 0.0568 0.6681; neighbours 1 Mn at 1.85 Å, 1 Zr at 2.11 Å, 2 Y at 2.23–2.26 Å
O ×1 at 0.0649 0.8516 0.6806; neighbours 1 Mn at 2.06 Å, 1 Zr at 2.06 Å, 2 Y at 2.23–2.26 Å
O ×1 at 0.1894 0.7531 0.1709; neighbours 1 Mn at 1.87 Å, 3 Y at 2.24–2.31 Å
O ×1 at 0.8140 0.5485 0.1777; neighbours 1 Mn at 1.88 Å, 3 Y at 2.27–2.35 Å
O ×1 at 0.4053 0.3670 0.1754; neighbours 1 Mn at 1.89 Å, 1 Zr at 2.19 Å, 2 Y at 2.34 Å
O ×1 at 0.9829 0.1827 0.1700; neighbours 1 Mn at 1.89 Å, 1 Zr at 2.16 Å, 2 Y at 2.27 Å
O ×1 at 0.5869 0.9774 0.1721; neighbours 1 Mn at 2.00 Å, 1 Zr at 2.05 Å, 2 Y at 2.19–2.26 Å
O ×1 at 0.8898 0.6580 0.8460; neighbours 1 Mn at 1.90 Å, 1 Zr at 2.17 Å, 2 Y at 2.29–2.33 Å
O ×1 at 0.5213 0.4140 0.8444; neighbours 1 Mn at 1.86 Å, 3 Y at 2.26 Å
O ×1 at 0.1516 0.2248 0.8400; neighbours 1 Mn at 1.86 Å, 3 Y at 2.28–2.30 Å
O ×1 at 0.7278 0.0258 0.8211; neighbours 1 Mn at 1.98 Å, 1 Zr at 2.18 Å, 2 Y at 2.28–2.33 Å
O ×1 at 0.3686 0.8375 0.8397; neighbours 1 Mn at 1.90 Å, 1 Zr at 2.23 Å, 2 Y at 2.31–2.35 Å
O ×1 at 0.7923 0.7445 0.3412; neighbours 1 Mn at 1.87 Å, 3 Y at 2.28–2.31 Å
O ×1 at 0.4012 0.5379 0.3438; neighbours 1 Mn at 1.86 Å, 3 Y at 2.21–2.27 Å
O ×1 at 0.0340 0.3023 0.3433; neighbours 1 Mn at 1.89 Å, 1 Zr at 2.19 Å, 2 Y at 2.29–2.32 Å
O ×1 at 0.5685 0.1243 0.3396; neighbours 1 Mn at 1.87 Å, 1 Zr at 2.25 Å, 2 Y at 2.28–2.39 Å
O ×1 at 0.1975 0.9558 0.3209; neighbours 1 Mn at 2.03 Å, 1 Zr at 2.14 Å, 2 Y at 2.28–2.33 Å
O ×1 at 0.5884 0.7817 0.0358; neighbours 3 Mn at 1.94–2.14 Å, 1 Y at 2.39 Å
O ×1 at 0.0135 0.9965 0.0134; neighbours 3 Mn at 2.01–2.19 Å, 2 Y at 2.53–2.99 Å
O ×1 at 0.3712 0.2063 0.0324; neighbours 3 Mn at 1.99–2.23 Å, 1 Zr at 2.21 Å
O ×1 at 0.8041 0.4035 0.9868; neighbours 3 Mn at 2.03–2.08 Å, 1 Y at 2.35 Å
O ×1 at 0.2033 0.6027 0.9874; neighbours 3 Mn at 2.07 Å, 1 Y at 2.37 Å
O ×1 at 0.1871 0.0980 0.5328; neighbours 3 Mn at 1.93–2.11 Å, 1 Y at 2.46 Å
O ×1 at 0.6011 0.2944 0.5057; neighbours 3 Mn at 2.12–2.22 Å, 2 Y at 2.51–2.54 Å
O ×1 at 0.0032 0.5011 0.4871; neighbours 3 Mn at 2.01–2.09 Å, 1 Y at 2.39 Å
O ×1 at 0.4123 0.6930 0.4991; neighbours 3 Mn at 1.92–2.10 Å, 2 Y at 2.86–3.16 Å
O ×1 at 0.7815 0.8915 0.5274; neighbours 3 Mn at 2.02–2.16 Å, 1 Zr at 2.29 Å
Volume 306.7 Å³ per formula unit, formation energy -7389 kJ/mol